Polymorphs of FeNiGe (calculated, machine-learned potential, ±1.9 kJ/mol)

A) P6_3/mmc, 36.3 Å³ per formula unit, relative energy 0.0 kJ/mol; a = 4.059 Å, c = 5.085 Å
   Fe (0.000, 0.000, 0.500): 2 Fe at 2.54 Å, 6 Ge at 2.67 Å, 6 Ni at 2.67 Å
   Ni (0.667, 0.333, 0.250): 5 Ge at 2.34–2.54 Å, 6 Fe at 2.67 Å
   Ge (0.667, 0.333, 0.750): 5 Ni at 2.34–2.54 Å, 6 Fe at 2.67 Å
B) P6_3/mmc, 35.9 Å³ per formula unit, relative energy 35.8 kJ/mol; a = 4.082 Å, c = 4.971 Å
   Fe (0.667, 0.333, 0.250): 5 Ge at 2.36–2.49 Å, 6 Ni at 2.66 Å, 6 Fe at 3.43 Å
   Ni (0.000, 0.000, 0.500): 2 Ni at 2.49 Å, 6 Ge at 2.66 Å, 6 Fe at 2.66 Å
   Ge (0.667, 0.333, 0.750): 5 Fe at 2.36–2.49 Å, 6 Ni at 2.66 Å